## Crystal structures (computed, machine-learned potential, ±6 kJ/mol per atom)

Pb2Er2O7
Space group Fd-3m (No. 227), 88 atoms in the conventional cell, origin choice 2
Cell: a = 10.558 Å
Er ×16 at 0.7500 0.7500 0.0000; neighbours 8 O at 2.29–2.46 Å
Pb ×16 at 0.5000 0.2500 0.2500; neighbours 6 O at 2.13 Å
O ×48 at 0.8482 0.1250 0.1250; neighbours 2 Pb at 2.13 Å, 2 Er at 2.46 Å
O ×8 at 0.1250 0.1250 0.1250; neighbours 4 Er at 2.29 Å
Volume 147.1 Å³ per formula unit, formation energy -2499 kJ/mol

---

MgLa6WO12
Space group P1 (No. 1), 20 atoms in the conventional cell
Cell: a = 6.801 Å, b = 6.818 Å, c = 6.864 Å, α = 99.62 °, β = 99.12 °, γ = 99.36 °
La ×1 at 0.5999 0.3185 0.1402; neighbours 7 O at 2.34–2.96 Å
La ×1 at 0.7121 0.8687 0.3454; neighbours 7 O at 2.35–2.61 Å
La ×1 at 0.8633 0.3478 0.7065; neighbours 7 O at 2.34–2.60 Å
La ×1 at 0.1421 0.5986 0.3231; neighbours 7 O at 2.34–3.05 Å
La ×1 at 0.3143 0.1353 0.5972; neighbours 7 O at 2.35–2.91 Å
La ×1 at 0.3493 0.7046 0.8685; neighbours 7 O at 2.35–2.60 Å
Mg ×1 at 0.7337 0.7383 0.7281; neighbours 6 O at 2.12–2.27 Å
W ×1 at 0.0123 0.0132 0.0101; neighbours 6 O at 2.01–2.12 Å
O ×1 at 0.9530 0.2986 0.0760; neighbours 1 W at 2.04 Å, 3 La at 2.45–2.60 Å
O ×1 at 0.7034 0.9186 0.0044; neighbours 1 W at 2.09 Å, 1 Mg at 2.14 Å, 3 La at 2.41–2.96 Å
O ×1 at 0.8103 0.5804 0.4526; neighbours 1 Mg at 2.20 Å, 4 La at 2.37–2.60 Å
O ×1 at 0.4267 0.5926 0.1715; neighbours 4 La at 2.34–2.46 Å
O ×1 at 0.9204 0.0093 0.6990; neighbours 1 W at 2.12 Å, 1 Mg at 2.12 Å, 3 La at 2.39–2.91 Å
O ×1 at 0.5907 0.1700 0.4238; neighbours 4 La at 2.34–2.45 Å
O ×1 at 0.4542 0.8105 0.5836; neighbours 1 Mg at 2.17 Å, 4 La at 2.37–2.61 Å
O ×1 at 0.0776 0.9459 0.3017; neighbours 1 W at 2.12 Å, 3 La at 2.41–2.53 Å
O ×1 at 0.5795 0.4520 0.8133; neighbours 1 Mg at 2.27 Å, 4 La at 2.34–2.63 Å
O ×1 at 0.1704 0.4253 0.5949; neighbours 4 La at 2.35–2.44 Å
O ×1 at 0.2956 0.0754 0.9554; neighbours 1 W at 2.01 Å, 3 La at 2.45–2.60 Å
O ×1 at 0.0043 0.7094 0.9175; neighbours 1 W at 2.05 Å, 1 Mg at 2.14 Å, 3 La at 2.43–3.05 Å
Volume 303.9 Å³ per formula unit, formation energy -6344 kJ/mol

---

La2CeTe4
Space group I-42d (No. 122), 28 atoms in the conventional cell
Cell: a = 9.533 Å, c = 9.552 Å
La ×8 at 0.7500 0.3768 0.8750; neighbours 8 Te at 3.23–3.38 Å, 4 La at 4.45 Å, 4 Ce at 4.46 Å
Ce ×4 at 0.0000 0.5000 0.2500; neighbours 8 Te at 3.22–3.37 Å, 8 La at 4.46 Å
Te ×16 at 0.0760 0.3253 0.9529; neighbours 2 Ce at 3.22–3.37 Å, 4 La at 3.23–3.38 Å
Volume 217.0 Å³ per formula unit, formation energy -1210 kJ/mol

---

Cu3HgAlSe4
Space group P-43m (No. 215), 9 atoms in the conventional cell
Cell: a = 5.795 Å
Al ×1 at 0.5000 0.5000 0.5000; neighbours 4 Se at 2.39 Å
Cu ×3 at 0.5000 0.0000 0.5000; neighbours 4 Se at 2.47 Å
Hg ×1 at 0.0000 0.0000 0.0000; neighbours 4 Se at 2.63 Å
Se ×4 at 0.7381 0.7381 0.7381; neighbours 1 Al at 2.39 Å, 3 Cu at 2.47 Å, 1 Hg at 2.63 Å
Volume 194.6 Å³ per formula unit, formation energy -291 kJ/mol

---

UFe10Si2
Space group Immm (No. 71), 26 atoms in the conventional cell
Cell: a = 4.720 Å, b = 8.232 Å, c = 8.411 Å
U ×2 at 0.5000 0.5000 0.0000; neighbours 16 Fe at 2.88–3.17 Å, 4 Si at 3.08 Å, 2 U at 4.72 Å
Fe ×4 at 0.5000 0.5000 0.6404; neighbours 11 Fe at 2.36–2.90 Å, 2 Si at 2.58 Å, 1 U at 3.02 Å
Fe ×4 at 0.0000 0.3527 0.5000; neighbours 11 Fe at 2.43–2.90 Å, 2 Si at 2.54 Å, 1 U at 2.90 Å
Fe ×4 at 0.5000 0.2000 0.5000; neighbours 9 Fe at 2.45–3.29 Å, 2 Si at 2.57 Å, 2 U at 2.88 Å
Fe ×8 at 0.2500 0.2500 0.7500; neighbours 8 Fe at 2.36–2.56 Å, 2 Si at 2.38 Å, 2 U at 3.17 Å
Si ×4 at 0.0000 0.5000 0.7647; neighbours 10 Fe at 2.38–2.58 Å, 2 U at 3.08 Å
Volume 163.4 Å³ per formula unit, formation energy -219 kJ/mol

---

Fe4P3O12
Space group P2_12_12_1 (No. 19), 76 atoms in the conventional cell
Cell: a = 5.879 Å, b = 10.592 Å, c = 15.456 Å
Fe ×4 at 0.1775 0.4033 0.8834; neighbours 4 O at 1.95–2.09 Å
Fe ×4 at 0.3405 0.5806 0.6201; neighbours 4 O at 1.84–1.93 Å
Fe ×4 at 0.3546 0.1471 0.3708; neighbours 6 O at 1.95–2.33 Å
Fe ×4 at 0.7090 0.6289 0.8762; neighbours 5 O at 1.95–2.50 Å
P ×4 at 0.3414 0.8783 0.3296; neighbours 4 O at 1.50–1.58 Å
P ×4 at 0.8159 0.8800 0.0009; neighbours 4 O at 1.50–1.58 Å
P ×4 at 0.6699 0.3632 0.8291; neighbours 4 O at 1.50–1.55 Å
O ×4 at 0.0750 0.9017 0.0057; neighbours 1 P at 1.54 Å, 2 Fe at 2.01–2.19 Å
O ×4 at 0.7848 0.6757 0.7580; neighbours 1 P at 1.51 Å, 1 Fe at 1.95 Å
O ×4 at 0.8802 0.7213 0.6028; neighbours 1 P at 1.50 Å, 1 Fe at 1.97 Å
O ×4 at 0.7766 0.8132 0.9143; neighbours 1 P at 1.53 Å, 2 Fe at 2.08–2.31 Å
O ×4 at 0.6473 0.5273 0.6421; neighbours 1 P at 1.58 Å, 2 Fe at 1.92–2.22 Å
O ×4 at 0.2377 0.1923 0.2567; neighbours 1 P at 1.50 Å, 1 Fe at 1.95 Å
O ×4 at 0.0553 0.5322 0.6722; neighbours 1 P at 1.58 Å, 2 Fe at 1.93–2.33 Å
O ×4 at 0.7974 0.9856 0.4938; neighbours 1 P at 1.58 Å, 2 Fe at 1.91–2.09 Å
O ×4 at 0.6202 0.2525 0.8915; neighbours 1 P at 1.55 Å, 1 Fe at 1.84 Å
O ×4 at 0.4614 0.4510 0.8269; neighbours 1 P at 1.54 Å, 2 Fe at 1.95–2.50 Å
O ×4 at 0.2766 0.3205 0.4183; neighbours 1 P at 1.50 Å, 1 Fe at 2.03 Å
O ×4 at 0.1427 0.9503 0.6333; neighbours 1 P at 1.55 Å, 2 Fe at 1.96–2.09 Å
Volume 240.6 Å³ per formula unit, formation energy -3848 kJ/mol

---

Na6Y4Ga4Si3S9O48
Space group P1 (No. 1), 222 atoms in the conventional cell
Cell: a = 8.752 Å, b = 15.166 Å, c = 22.298 Å, α = 90.52 °, β = 90.29 °, γ = 90.54 °
Na: neighbours 5 to 8 O at 2.19–3.04 Å
Y: neighbours 6 to 8 O at 2.01–3.09 Å
Ga: neighbours 4 to 6 O at 1.75–2.29 Å
Si: neighbours 4 O at 1.60–1.66 Å
S: neighbours 4 O at 1.42–1.53 Å
O: neighbours 0 to 1 Si at 1.60–1.66 Å, 0 to 1 Ga at 1.75–2.29 Å, 0 to 2 Na at 2.19–3.04 Å, 0 to 1 S at 1.42–1.53 Å, 0 to 2 Y at 2.01–3.09 Å
Volume 986.5 Å³ per formula unit, formation energy -16533 kJ/mol

---

Ag2NiSn3S8
Space group R-3m (No. 166), 42 atoms in the conventional cell
Cell: a = 7.513 Å, c = 17.864 Å
Ni ×3 at 0.3333 0.6667 0.1667; neighbours 6 S at 2.44 Å
Ag ×6 at 0.3333 0.6667 0.7750; neighbours 4 S at 2.45–2.59 Å
Sn ×9 at 0.6667 0.8333 0.3333; neighbours 6 S at 2.54–2.60 Å
S ×18 at 0.0372 0.5186 0.2504; neighbours 1 Ni at 2.44 Å, 1 Ag at 2.45 Å, 2 Sn at 2.54 Å
S ×6 at 0.3333 0.6667 0.4134; neighbours 1 Ag at 2.59 Å, 3 Sn at 2.60 Å
Volume 291.1 Å³ per formula unit, formation energy -625 kJ/mol